## Reactions of Li2O with oxides of the 3d metals (calculated, machine-learned potential, ±0.18 eV)

element  reaction                energy per formula unit of product (eV)
Mn       MnO + 3 Li2O ⟶ Li6MnO4  0.04
Co       CoO + 3 Li2O ⟶ Li6CoO4  -0.16
Ni       NiO + 3 Li2O ⟶ Li6NiO4  0.39
Cu       CuO + 3 Li2O ⟶ Li6CuO4  0.25
Zn       ZnO + 3 Li2O ⟶ Li6ZnO4  -0.14